## Relaxed crystal structures (computed, machine-learned potential, ±0.03 eV per atom)

### Ba2CaWO6
Space group I4/m (No. 87), 20 atoms in the conventional cell
Cell: a = 5.895 Å, c = 8.403 Å
Ba ×4 at 0.5000 0.0000 0.7500
Ca ×2 at 0.5000 0.5000 0.5000
W ×2 at 0.5000 0.5000 0.0000
O ×4 at 0.0000 0.0000 0.7288
O ×8 at 0.6992 0.2423 0.0000
Volume 146.0 Å³ per formula unit, formation energy -30.94 eV per formula unit
Same arrangement of atoms: Sr2NiReO6, Sr2ZrTiO6, Sr2NiIrO6, Ba2HoTaO6

### BaCaW4O8
Space group P-1 (No. 2), 14 atoms in the conventional cell
Cell: a = 5.393 Å, b = 5.668 Å, c = 6.805 Å, α = 89.72 °, β = 87.44 °, γ = 69.58 °
Ba ×1 at 0.0000 0.0000 0.0000
Ca ×1 at 0.0000 0.0000 0.5000
W ×2 at 0.3508 0.4034 0.7138
W ×2 at 0.6186 0.6818 0.7232
O ×2 at 0.7400 0.2910 0.7273
O ×2 at 0.0239 0.6567 0.6925
O ×2 at 0.3715 0.9899 0.6915
O ×2 at 0.2991 0.3052 0.9865
Volume 194.7 Å³ per formula unit, formation energy -26.51 eV per formula unit

### Ba3CaZrWO9
Space group P1 (No. 1), 90 atoms in the conventional cell
Cell: a = 5.881 Å, b = 5.923 Å, c = 44.446 Å, α = 89.70 °, β = 89.95 °, γ = 60.37 °
Ba: neighbours 10 to 12 O at 2.56–3.62 Å
Ca: neighbours 6 O at 2.15–2.50 Å
Zr: neighbours 6 O at 1.97–2.24 Å
W: neighbours 6 O at 1.82–2.10 Å
O: neighbours 0 to 1 Zr at 1.97–2.24 Å, 0 to 1 Ca at 2.15–2.50 Å, 3 to 4 Ba at 2.56–3.62 Å, 0 to 1 W at 1.82–2.10 Å
Volume 224.3 Å³ per formula unit, formation energy -46.09 eV per formula unit